Median bond lengths in relaxed crystals (computed)

| bond | neighbours | average length, median (Å) | average length, middle 80% (Å) | crystals | example |
| --- | --- | --- | --- | --- | --- |
| B–S | 4 | 1.93 | 1.91–1.95 | 20 | BPS4 |
| Al–S | 4 | 2.24 | 2.22–2.27 | 118 | Er9Al5S21 |
| Ga–S | 4 | 2.28 | 2.25–2.30 | 188 | Ce4Ga2S5O4 |
| In–S | 4 | 2.46 | 2.43–2.48 | 96 | AgCuIn10S16 |
| Tl–S | 4 | 3.05 | 2.52–3.24 | 30 | Tl4SnS3 |

Al(III)–S: neighbours 6; average length, median 2.42 Å; average length, middle 80% 2.40–2.44 Å; crystals 12; example Al2S3. Ga(III)–S: neighbours 6; average length, median 2.49 Å; average length, middle 80% 2.46–2.53 Å; crystals 7; example Zn2Ga2S5. In(III)–S: neighbours 6; average length, median 2.61 Å; average length, middle 80% 2.58–2.64 Å; crystals 35; example MgIn2S4.

bond   neighbours  average length, median (Å)  average length, middle 80% (Å)  crystals  example
B–Se   4           2.05                        2.04–2.06                       14        CsBSe3
Al–Se  4           2.39                        2.36–2.41                       65        MgCu3AlSe4
Ga–Se  4           2.41                        2.38–2.43                       140       Ba2SmGaSe5
In–Se  4           2.58                        2.56–2.61                       121       Ba2InBiSe5
Tl–Se  4           2.67                        2.55–3.20                       23        TlCu3PbSe4